## Relaxed crystal structures (computed, ±0.05 eV per atom)

Eu10Mn6Sb13
Space group C2/m (No. 12), 116 atoms in the conventional cell
Cell: a = 15.456 Å, b = 18.778 Å, c = 12.269 Å, β = 108.22 °
Eu ×4 at 0.5000 0.8769 0.0000
Eu ×4 at 0.5000 0.8854 0.5000
Eu ×8 at 0.1923 0.8771 0.3252
Eu ×8 at 0.2690 0.8826 0.6674
Eu ×8 at 0.2484 0.8765 0.9966
Eu ×4 at 0.5000 0.3539 0.5000
Eu ×4 at 0.5000 0.3769 0.0000
Mn ×4 at 0.3381 0.0000 0.2683
Mn ×4 at 0.4565 0.0000 0.7314
Mn ×8 at 0.4561 0.7642 0.7270
Mn ×8 at 0.3424 0.7604 0.2681
Sb ×4 at 0.3488 0.0000 0.8733
Sb ×8 at 0.4283 0.8808 0.2233
Sb ×4 at 0.3377 0.0000 0.5008
Sb ×8 at 0.3468 0.7603 0.4988
Sb ×8 at 0.5660 0.3539 0.7760
Sb ×4 at 0.1596 0.0000 0.1237
Sb ×4 at 0.0927 0.0000 0.6808
Sb ×4 at 0.1068 0.0000 0.4487
Sb ×8 at 0.3419 0.7520 0.8656
Volume 845.6 Å³ per formula unit, formation energy -24.51 eV per formula unit

NbW3P6O24
Space group P1 (No. 1), 34 atoms in the conventional cell
Cell: a = 8.622 Å, b = 8.636 Å, c = 8.833 Å, α = 119.15 °, β = 90.48 °, γ = 119.41 °
Nb ×1 at 0.1397 0.2873 0.4242
P ×1 at 0.9700 0.2191 0.7517
P ×1 at 0.5416 0.5102 0.7562
P ×1 at 0.2531 0.7869 0.7449
P ×1 at 0.7436 0.2138 0.2550
P ×1 at 0.4625 0.4936 0.2431
P ×1 at 0.0303 0.7797 0.2488
W ×1 at 0.8630 0.7133 0.5739
W ×1 at 0.6386 0.2873 0.9251
W ×1 at 0.3589 0.7112 0.0718
O ×1 at 0.8535 0.6047 0.0858
O ×1 at 0.7142 0.2270 0.0935
O ×1 at 0.9335 0.0106 0.7118
O ×1 at 0.4691 0.3426 0.0617
O ×1 at 0.8021 0.2280 0.7862
O ×1 at 0.9995 0.2338 0.5870
O ×1 at 0.7141 0.6663 0.7423
O ×1 at 0.5539 0.3420 0.7589
O ×1 at 0.4227 0.9737 0.7577
O ×1 at 0.7794 0.4071 0.4351
O ×1 at 0.9145 0.1997 0.2663
O ×1 at 0.6360 0.6173 0.4018
O ×1 at 0.3652 0.3891 0.5972
O ×1 at 0.0815 0.7973 0.7428
O ×1 at 0.2042 0.5801 0.5654
O ×1 at 0.5753 0.0138 0.2315
O ×1 at 0.4412 0.6567 0.2387
O ×1 at 0.2878 0.3508 0.2741
O ×1 at 0.0226 0.7698 0.4140
O ×1 at 0.1995 0.7713 0.1987
O ×1 at 0.5135 0.6422 0.9365
O ×1 at 0.0770 0.9967 0.2937
O ×1 at 0.2910 0.7737 0.9058
O ×1 at 0.1472 0.4032 0.9190
Volume 473.1 Å³ per formula unit, formation energy -80.01 eV per formula unit

Mg9In26S48
Space group Cm (No. 8), 166 atoms in the conventional cell
Cell: a = 13.037 Å, b = 7.589 Å, c = 36.842 Å, β = 90.10 °
Mg: neighbours 6 S at 2.54–2.59 Å
In: neighbours 4 to 6 S at 2.43–2.76 Å
S: neighbours 2 to 4 In at 2.43–2.76 Å, 0 to 2 Mg at 2.54–2.59 Å
Volume 1822.6 Å³ per formula unit, formation energy -80.57 eV per formula unit

Kr2AsBrOF12
Space group P2_1/c (No. 14), 68 atoms in the conventional cell
Cell: a = 5.651 Å, b = 13.515 Å, c = 15.065 Å, β = 111.13 °
As ×4 at 0.7113 0.2353 0.7046
Br ×4 at 0.1759 0.4000 0.9059
Kr ×4 at 0.6933 0.5467 0.6988
Kr ×4 at 0.0409 0.1577 0.0345
O ×4 at 0.2473 0.4684 0.9945
F ×4 at 0.3073 0.4595 0.8336
F ×4 at 0.4230 0.3167 0.9383
F ×4 at 0.8291 0.4972 0.8286
F ×4 at 0.5642 0.5938 0.5759
F ×4 at 0.0106 0.2905 0.7561
F ×4 at 0.9772 0.2831 0.9683
F ×4 at 0.8304 0.1655 0.6355
F ×4 at 0.8012 0.1458 0.7921
F ×4 at 0.6293 0.3274 0.6191
F ×4 at 0.6025 0.3080 0.7750
F ×4 at 0.4186 0.1817 0.6532
F ×4 at 0.0980 0.0381 0.0985
Volume 268.3 Å³ per formula unit, formation energy -16.48 eV per formula unit

SrMg5
Space group C2/m (No. 12), 12 atoms in the conventional cell
Cell: a = 11.966 Å, b = 3.784 Å, c = 7.578 Å, β = 108.31 °
Sr ×2 at 0.5000 0.5000 0.0000
Mg ×4 at 0.1847 0.5000 0.8112
Mg ×4 at 0.1695 0.5000 0.3667
Mg ×2 at 0.5000 0.5000 0.5000
Volume 162.9 Å³ per formula unit, formation energy 0.21 eV per formula unit

La6Co13In
Space group I4/mcm (No. 140), 80 atoms in the conventional cell
Cell: a = 8.036 Å, c = 23.513 Å
La ×16 at 0.1629 0.3371 0.1808
La ×8 at 0.0000 0.0000 0.1016
In ×4 at 0.0000 0.0000 0.2500
Co ×16 at 0.1773 0.3227 0.0548
Co ×16 at 0.2121 0.0644 0.0000
Co ×16 at 0.3858 0.1142 0.0872
Co ×4 at 0.0000 0.5000 0.5000
Volume 379.6 Å³ per formula unit, formation energy -2.24 eV per formula unit

Sm3FeO6
Space group Cmc2_1 (No. 36), 40 atoms in the conventional cell
Cell: a = 9.011 Å, b = 11.306 Å, c = 5.514 Å
Sm ×8 at 0.1925 0.1060 0.5408
Sm ×4 at 0.0000 0.3957 0.4974
Fe ×4 at 0.0000 0.1916 0.0733
O ×8 at 0.6600 0.9851 0.7701
O ×8 at 0.8439 0.7374 0.7511
O ×4 at 0.0000 0.9599 0.7224
O ×4 at 0.0000 0.2161 0.7357
Volume 140.4 Å³ per formula unit, formation energy -32.89 eV per formula unit

Ba7B3SiNO13
Space group P2_1 (No. 4), 50 atoms in the conventional cell
Cell: a = 11.014 Å, b = 7.294 Å, c = 11.238 Å, β = 119.21 °
Ba ×2 at 0.1320 0.6967 0.7769
Ba ×2 at 0.0481 0.3498 0.0136
Ba ×2 at 0.4651 0.3508 0.0143
Ba ×2 at 0.1364 0.6865 0.3713
Ba ×2 at 0.3377 0.9910 0.1733
Ba ×2 at 0.4772 0.3509 0.4535
Ba ×2 at 0.2631 0.1896 0.6404
Si ×2 at 0.3355 0.5821 0.1716
B ×2 at 0.1791 0.1304 0.8691
B ×2 at 0.1843 0.1431 0.3280
B ×2 at 0.6424 0.1445 0.3164
N ×2 at 0.9986 0.0052 0.4991
O ×2 at 0.1643 0.3056 0.8193
O ×2 at 0.0746 0.0511 0.8863
O ×2 at 0.2998 0.0314 0.9073
O ×2 at 0.1900 0.6627 0.0488
O ×2 at 0.1027 0.0590 0.2026
O ×2 at 0.1424 0.3000 0.3650
O ×2 at 0.3341 0.3575 0.1713
O ×2 at 0.4626 0.6600 0.1507
O ×2 at 0.3553 0.6613 0.3157
O ×2 at 0.3107 0.0632 0.4169
O ×2 at 0.6054 0.0775 0.1878
O ×2 at 0.2811 0.8023 0.6356
O ×2 at 0.4004 0.5466 0.6044
Volume 394.0 Å³ per formula unit, formation energy -73.39 eV per formula unit